Relaxed crystal structure (computed, ±3 kJ/mol per atom)

### CaLu2GeO6
Space group R3 (No. 146), 30 atoms in the conventional cell
Cell: a = 5.463 Å, c = 14.364 Å
Ca ×3; neighbours 6 O at 2.22–2.44 Å
Lu ×3; neighbours 6 O at 2.14–2.32 Å
Lu ×3; neighbours 6 O at 2.21–2.28 Å
Ge ×3; neighbours 6 O at 1.90–1.95 Å
O ×9; neighbours 1 Ge at 1.90 Å, 2 Lu at 2.21–2.32 Å, 1 Ca at 2.44 Å
O ×9; neighbours 1 Ge at 1.95 Å, 2 Lu at 2.14–2.28 Å, 1 Ca at 2.22 Å
Volume 123.7 Å³ per formula unit, formation energy -3096 kJ/mol
Same arrangement of atoms: Ni2InSbO6, CaLu2TiO6, Li2ZrTeO6, Mn2FeTaO6


Relaxed crystal structures (±0.05 eV/atom)

Ca2GeN2
Space group P4_2/mbc (No. 135), 40 atoms in the conventional cell
Cell: a = 11.148 Å, c = 5.012 Å
Ca ×8 at 0.0208 0.3500 0.5000
Ca ×8 at 0.9244 0.8676 0.0000
Ge ×8 at 0.7455 0.8440 0.5000
N ×8 at 0.6637 0.9906 0.5000
N ×8 at 0.1362 0.9104 0.0000
Volume 77.9 Å³ per formula unit, formation energy -0.882 eV/atom

Ca4GeN4
Space group P2_1/c (No. 14), 36 atoms in the conventional cell
Cell: a = 9.235 Å, b = 6.019 Å, c = 11.106 Å, β = 116.42 °
Ca ×4 at 0.3454 0.5843 0.8442
Ca ×4 at 0.5485 0.0774 0.8804
Ca ×4 at 0.8527 0.8455 0.2295
Ca ×4 at 0.9229 0.2561 0.4563
Ge ×4 at 0.7303 0.8596 0.4477
N ×4 at 0.5889 0.7468 0.0148
N ×4 at 0.3359 0.9151 0.6863
N ×4 at 0.8022 0.6114 0.3850
N ×4 at 0.9037 0.5185 0.1100
Volume 138.2 Å³ per formula unit, formation energy -0.907 eV/atom

Ca7GeN6
Space group Pbcn (No. 60), 56 atoms in the conventional cell
Cell: a = 10.795 Å, b = 6.182 Å, c = 13.090 Å
Ca ×8 at 0.7968 0.3917 0.1169
Ca ×8 at 0.2706 0.1437 0.1267
Ca ×8 at 0.9611 0.2313 0.5217
Ca ×4 at 0.0000 0.0589 0.2500
Ge ×4 at 0.0000 0.4327 0.7500
N ×8 at 0.9516 0.3894 0.3590
N ×8 at 0.8672 0.7457 0.2069
N ×8 at 0.8333 0.9065 0.4944
Volume 218.4 Å³ per formula unit, formation energy -0.880 eV/atom